Crystal structure (calculated, ±0.7 kcal/mol per atom)

### HoO2
Space group P-1 (No. 2), 6 atoms in the conventional cell
Cell: a = 3.529 Å, b = 4.218 Å, c = 6.034 Å, α = 72.16 °, β = 79.59 °, γ = 89.69 °
Ho ×2 at 0.3006 0.8317 0.8101; neighbours 7 O at 2.23–2.44 Å
O ×2 at 0.1035 0.1710 0.4682; neighbours 1 O at 1.53 Å, 3 Ho at 2.34–2.44 Å
O ×2 at 0.2698 0.2713 0.9459; neighbours 4 Ho at 2.23–2.25 Å
Volume 42.0 Å³ per formula unit, formation energy -221 kcal/mol